## Relaxed crystal structures (computed, ±0.03 eV/atom)

### MgV4O7F5
Space group P1 (No. 1), 17 atoms in the conventional cell
Cell: a = 5.085 Å, b = 5.330 Å, c = 7.295 Å, α = 86.54 °, β = 89.88 °, γ = 89.18 °
Mg ×1; neighbours 3 F at 1.95–2.16 Å, 3 O at 2.03–2.08 Å
V ×1; neighbours 4 O at 1.67–2.08 Å, 2 F at 1.91–1.96 Å
V ×1; neighbours 4 O at 1.61–2.32 Å, 2 F at 1.93–1.98 Å
V ×1; neighbours 3 O at 1.68–1.73 Å, 3 F at 1.99–2.23 Å
V ×1; neighbours 3 O at 1.66–2.03 Å, 3 F at 1.95–1.98 Å
O ×1; neighbours 2 V at 1.84–1.95 Å, 1 Mg at 2.03 Å
O ×1; neighbours 2 V at 1.61–2.08 Å
O ×1; neighbours 2 V at 1.67–2.32 Å, 1 Mg at 2.04 Å
O ×1; neighbours 2 V at 1.68–1.99 Å
O ×1; neighbours 2 V at 1.66–2.09 Å
O ×1; neighbours 2 V at 1.68–1.88 Å
O ×1; neighbours 2 V at 1.73–2.03 Å, 1 Mg at 2.08 Å
F ×1; neighbours 2 V at 1.95–1.99 Å
F ×1; neighbours 1 Mg at 1.95 Å, 2 V at 1.96–2.23 Å
F ×1; neighbours 2 V at 1.98 Å, 1 Mg at 1.99 Å
F ×1; neighbours 2 V at 1.91–2.17 Å
F ×1; neighbours 2 V at 1.93–1.98 Å, 1 Mg at 2.16 Å
Volume 197.3 Å³ per formula unit, formation energy -2.684 eV/atom

---

### MgV4O7F5
Space group P1 (No. 1), 17 atoms in the conventional cell
Cell: a = 5.221 Å, b = 5.270 Å, c = 7.252 Å, α = 94.07 °, β = 91.14 °, γ = 92.76 °
Mg ×1; neighbours 2 F at 2.01–2.41 Å, 4 O at 2.02–2.04 Å
V ×1; neighbours 3 O at 1.62–2.19 Å, 3 F at 1.90–1.96 Å
V ×1; neighbours 3 O at 1.63–2.02 Å, 3 F at 1.93–2.14 Å
V ×1; neighbours 3 O at 1.63–1.76 Å, 2 F at 1.94–1.95 Å
V ×1; neighbours 4 O at 1.74–2.17 Å, 2 F at 1.96–2.02 Å
O ×1; neighbours 2 V at 1.76–1.88 Å
O ×1; neighbours 1 V at 1.62 Å, 1 Mg at 2.04 Å
O ×1; neighbours 2 V at 1.74–2.02 Å, 1 Mg at 2.02 Å
O ×1; neighbours 2 V at 1.63–1.91 Å
O ×1; neighbours 2 V at 1.87 Å, 1 Mg at 2.03 Å
O ×1; neighbours 2 V at 1.63–2.19 Å
O ×1; neighbours 2 V at 1.75–2.17 Å, 1 Mg at 2.04 Å
F ×1; neighbours 2 V at 1.93–1.96 Å
F ×1; neighbours 2 V at 1.90–1.94 Å
F ×1; neighbours 2 V at 1.96–2.14 Å, 1 Mg at 2.01 Å
F ×1; neighbours 2 V at 1.93–1.95 Å
F ×1; neighbours 2 V at 1.98–2.02 Å, 1 Mg at 2.41 Å
Volume 198.7 Å³ per formula unit, formation energy -2.671 eV/atom

---

### MgV4O7F5
Space group P1 (No. 1), 17 atoms in the conventional cell
Cell: a = 5.012 Å, b = 5.371 Å, c = 7.261 Å, α = 86.32 °, β = 89.32 °, γ = 88.19 °
Mg ×1; neighbours 5 O at 1.96–2.26 Å, 1 F at 2.07 Å
V ×1; neighbours 3 O at 1.69–1.97 Å, 3 F at 1.92–2.02 Å
V ×1; neighbours 3 O at 1.63–2.36 Å, 3 F at 1.94–1.97 Å
V ×1; neighbours 4 O at 1.65–2.16 Å, 2 F at 1.91–2.02 Å
V ×1; neighbours 4 O at 1.61–2.23 Å, 2 F at 1.89 Å
O ×1; neighbours 2 V at 1.65–2.23 Å, 1 Mg at 2.18 Å
O ×1; neighbours 2 V at 1.69–2.10 Å, 1 Mg at 2.26 Å
O ×1; neighbours 2 V at 1.63–2.11 Å
O ×1; neighbours 2 V at 1.86–1.93 Å, 1 Mg at 1.97 Å
O ×1; neighbours 2 V at 1.68–2.36 Å, 1 Mg at 2.04 Å
O ×1; neighbours 2 V at 1.82–1.97 Å, 1 Mg at 1.96 Å
O ×1; neighbours 2 V at 1.61–2.16 Å
F ×1; neighbours 2 V at 1.90–1.97 Å
F ×1; neighbours 2 V at 1.91 Å
F ×1; neighbours 2 V at 1.95–1.98 Å
F ×1; neighbours 2 V at 2.02 Å, 1 Mg at 2.07 Å
F ×1; neighbours 2 V at 1.89–1.94 Å
Volume 194.9 Å³ per formula unit, formation energy -2.671 eV/atom

---

### MgV4O5F7
Space group P1 (No. 1), 17 atoms in the conventional cell
Cell: a = 5.039 Å, b = 5.391 Å, c = 8.768 Å, α = 72.68 °, β = 89.67 °, γ = 62.82 °
Mg ×1; neighbours 4 F at 1.95–2.00 Å, 2 O at 2.00–2.25 Å
V ×1; neighbours 3 O at 1.77–2.17 Å, 3 F at 2.02–2.05 Å
V ×1; neighbours 3 O at 1.65–2.02 Å, 3 F at 1.90–2.28 Å
V ×1; neighbours 2 O at 1.64–1.95 Å, 4 F at 1.90–2.03 Å
V ×1; neighbours 2 O at 1.67–1.79 Å, 4 F at 1.91–2.17 Å
O ×1; neighbours 2 V at 1.77–1.79 Å
O ×1; neighbours 2 V at 1.64–2.02 Å
O ×1; neighbours 2 V at 1.80–1.90 Å, 1 Mg at 2.00 Å
O ×1; neighbours 2 V at 1.67–1.95 Å
O ×1; neighbours 2 V at 1.65–2.17 Å, 1 Mg at 2.25 Å
F ×1; neighbours 1 Mg at 1.97 Å, 2 V at 2.03–2.28 Å
F ×1; neighbours 1 Mg at 1.95 Å, 2 V at 2.02–2.07 Å
F ×1; neighbours 1 Mg at 2.00 Å, 2 V at 2.03–2.17 Å
F ×1; neighbours 1 Mg at 1.96 Å, 2 V at 2.05–2.08 Å
F ×1; neighbours 2 V at 1.90–2.01 Å
F ×1; neighbours 2 V at 1.90–1.98 Å
F ×1; neighbours 2 V at 1.91–2.02 Å
Volume 199.9 Å³ per formula unit, formation energy -2.850 eV/atom

* * *

## Relaxed crystal structure

MgV4O4F8
Space group P1 (No. 1), 17 atoms in the conventional cell
Cell: a = 5.030 Å, b = 5.105 Å, c = 9.255 Å, α = 76.59 °, β = 76.88 °, γ = 61.96 °
Mg ×1 at 0.5724 0.6226 0.1980; neighbours 4 F at 1.98–2.16 Å, 2 O at 1.98–2.03 Å
V ×1 at 0.0100 0.0149 0.9858; neighbours 2 O at 1.72–1.83 Å, 4 F at 1.90–2.15 Å
V ×1 at 0.7566 0.7595 0.7502; neighbours 2 O at 1.86–1.99 Å, 4 F at 1.93–1.99 Å
V ×1 at 0.4812 0.4488 0.5166; neighbours 2 O at 1.62–1.85 Å, 4 F at 1.92–2.29 Å
V ×1 at 0.2442 0.2519 0.2490; neighbours 2 O at 1.83–1.98 Å, 4 F at 1.96–2.09 Å
O ×1 at 0.8098 0.9624 0.8766; neighbours 2 V at 1.72–1.86 Å
O ×1 at 0.2991 0.4773 0.3569; neighbours 2 V at 1.83–1.85 Å, 1 Mg at 2.03 Å
O ×1 at 0.2403 0.9998 0.1174; neighbours 2 V at 1.83–1.98 Å, 1 Mg at 1.98 Å
O ×1 at 0.5155 0.1372 0.6233; neighbours 2 V at 1.62–1.99 Å
F ×1 at 0.1203 0.7383 0.6157; neighbours 2 V at 1.92–1.94 Å
F ×1 at 0.9709 0.6300 0.1247; neighbours 1 Mg at 1.98 Å, 2 V at 2.03–2.15 Å
F ×1 at 0.3952 0.7556 0.8751; neighbours 2 V at 1.93–1.97 Å
F ×1 at 0.4997 0.8604 0.3589; neighbours 2 V at 1.98–2.29 Å, 1 Mg at 2.00 Å
F ×1 at 0.7225 0.5362 0.6188; neighbours 2 V at 1.93–1.95 Å
F ×1 at 0.6267 0.2760 0.1107; neighbours 1 Mg at 1.99 Å, 2 V at 2.03–2.09 Å
F ×1 at 0.0097 0.3731 0.8669; neighbours 2 V at 1.90–1.99 Å
F ×1 at 0.8508 0.2934 0.3625; neighbours 2 V at 1.96–2.01 Å, 1 Mg at 2.16 Å
Volume 202.1 Å³ per formula unit, formation energy -2.927 eV/atom